# Mixtures of solids and their lowest-energy products at 0 K (computed)

3 MoO3 + Sc2O3 -> Sc2Mo3O12   -14 ± 7 kcal/mol
Ac2S3 + SiS2: no products of lower energy found
9 UTe3 + 18 Nd -> 7 U + 6 Nd3Te4 + U2Te3   -1109 ± 40 kcal/mol
3 HgS + 2 Y -> 3 Hg + Y2S3   -246 ± 6 kcal/mol
SmN + ErN: no products of lower energy found
TcBr4 + CuBr2: no products of lower energy found

---

SnBr2 + 2 Li ⟶ Sn + 2 LiBr   -448 ± 10 kJ/mol
2 Rb2O + 5 OsO2 ⟶ Os + 4 RbOsO3   -359 ± 40 kJ/mol
NaI + ErI3: no products of lower energy found
WCl4 + HCl: no products of lower energy found
FeF3 + Ga ⟶ Fe + GaF3   -139 ± 10 kJ/mol
SrI2 + ErI3: no products of lower energy found
6 Tc2O7 + 14 U ⟶ 5 Tc + 7 TcO2 + 14 UO2   -12044 ± 80 kJ/mol
Nd2Te3 + Hg: no products of lower energy found

---

2 HgSe + Ti = 2 Hg + TiSe2   -2.58 ± 0.19 eV
NiF2 + 2 AuF3 = NiAu2F8   -0.44 ± 0.08 eV
3 MnBr2 + 2 Nd = 3 Mn + 2 NdBr3   -5.53 ± 0.2 eV
3 TlBr3 + 3 In = In2Br3 + InBr3 + 3 TlBr   -7.06 ± 0.3 eV

---

Y2O3 + Cd: no products of lower energy found
TbCl3 + Co: no products of lower energy found
CdF2 + FeF3: no products of lower energy found
SnCl2 + BaCl2: no products of lower energy found
2 TiCl4 + Pb -> PbCl2 + 2 TiCl3   -1.53 ± 0.2 eV
RuBr3 + GeBr4: no products of lower energy found
Ag2S + 3 EuS -> 2 Ag + Eu3S4   -0.03 ± 0.3 eV
EuF2 + Mn: no products of lower energy found